## Crystal structures (computed, ±1.2 kcal/mol per atom)

### K2SnCl4O
Space group Pbam (No. 55), 16 atoms in the conventional cell
Cell: a = 8.415 Å, b = 11.614 Å, c = 4.071 Å
K ×4 at 0.5600 0.1458 0.5000; neighbours 2 O at 2.70 Å, 7 Cl at 3.25–3.42 Å
Sn ×2 at 0.0000 0.0000 0.0000; neighbours 6 Cl at 2.54–2.64 Å
Cl ×4 at 0.8566 0.1928 0.0000; neighbours 1 Sn at 2.54 Å, 4 K at 3.25 Å
Cl ×4 at 0.8259 0.9284 0.5000; neighbours 2 Sn at 2.64 Å, 3 K at 3.36–3.42 Å
O ×2 at 0.5000 0.0000 0.0000; neighbours 4 K at 2.70 Å
Volume 198.9 Å³ per formula unit, formation energy -238 kcal/mol

### Ni2V4N
Space group Fd-3m (No. 227), 112 atoms in the conventional cell, origin choice 2
Cell: a = 10.831 Å
V ×16 at 0.0000 0.2500 0.7500; neighbours 6 Ni at 2.34 Å, 6 V at 2.84 Å
V ×48 at 0.8750 0.3750 0.1939; neighbours 2 N at 2.01 Å, 4 Ni at 2.58–2.86 Å, 6 V at 2.77–2.84 Å
Ni ×32 at 0.7932 0.4568 0.9568; neighbours 9 V at 2.34–2.86 Å, 3 Ni at 2.51 Å
N ×16 at 0.0000 0.7500 0.7500; neighbours 6 V at 2.01 Å
Volume 79.4 Å³ per formula unit, formation energy -90 kcal/mol
Same arrangement of atoms: Cu2Ti4O

### K2NaSmCl6
Space group Fm-3m (No. 225), 40 atoms in the conventional cell
Cell: a = 10.607 Å
K ×8 at 0.7500 0.2500 0.2500; neighbours 12 Cl at 3.75 Å
Na ×4 at 0.0000 0.5000 0.0000; neighbours 6 Cl at 2.65 Å
Sm ×4 at 0.0000 0.5000 0.5000; neighbours 6 Cl at 2.65 Å
Cl ×24 at 0.7498 0.5000 0.0000; neighbours 1 Sm at 2.65 Å, 1 Na at 2.65 Å, 4 K at 3.75 Å
Volume 298.4 Å³ per formula unit, formation energy -543 kcal/mol
Same arrangement of atoms: Rb2AgPrBr6, Sr2TaVO6, Cs2NaTmCl6, Rb2HgSbCl6